## Crystal structures (computed, ±0.04 eV per atom)

PtO2
Space group P4_2/mnm (No. 136), 6 atoms in the conventional cell
Cell: a = 4.511 Å, c = 3.148 Å
Pt ×2 at 0.5000 0.5000 0.5000; neighbours 6 O at 1.97–1.99 Å
O ×4 at 0.8091 0.1909 0.5000; neighbours 3 Pt at 1.97–1.99 Å
Volume 32.0 Å³ per formula unit, formation energy -1.64 eV per formula unit
Same arrangement of atoms: CoF2, NiF2, MnO2, PmCl2

PuPtO3
Space group P1 (No. 1), 5 atoms in the conventional cell
Cell: a = 3.880 Å, b = 3.901 Å, c = 4.581 Å, α = 79.50 °, β = 89.75 °, γ = 89.90 °
Pu ×1 at 0.4985 0.4116 0.3973; neighbours 9 O at 2.37–3.16 Å
Pt ×1 at 0.0008 0.0428 0.9766; neighbours 6 O at 1.98–2.34 Å
O ×1 at 0.0006 0.5275 0.0696; neighbours 2 Pt at 1.98–2.01 Å, 2 Pu at 2.44 Å
O ×1 at 0.5004 0.0137 0.0635; neighbours 2 Pt at 1.98 Å, 3 Pu at 2.37–3.16 Å
O ×1 at 0.9998 0.0043 0.4930; neighbours 2 Pt at 2.25–2.34 Å, 4 Pu at 2.49–3.12 Å
Volume 68.2 Å³ per formula unit, formation energy -8.07 eV per formula unit

Rh2Pt2O5
Space group Pm (No. 6), 9 atoms in the conventional cell
Cell: a = 4.616 Å, b = 2.969 Å, c = 7.814 Å, β = 102.41 °
Pt ×1 at 0.0286 0.5000 0.9855; neighbours 6 O at 1.98–2.03 Å
Pt ×1 at 0.9792 0.5000 0.4939; neighbours 2 O at 2.06 Å
Rh ×1 at 0.4217 0.0000 0.6954; neighbours 4 O at 1.97–2.03 Å
Rh ×1 at 0.3115 0.0000 0.3228; neighbours 4 O at 2.01 Å
O ×1 at 0.6188 0.5000 0.8427; neighbours 2 Rh at 1.98 Å, 1 Pt at 1.98 Å
O ×1 at 0.4107 0.5000 0.1703; neighbours 2 Rh at 2.02 Å, 1 Pt at 2.03 Å
O ×1 at 0.6810 0.0000 0.5160; neighbours 2 Rh at 2.02 Å, 2 Pt at 2.06 Å
O ×1 at 0.1137 0.0000 0.8360; neighbours 1 Rh at 1.97 Å, 2 Pt at 1.98 Å
O ×1 at 0.9348 0.0000 0.1373; neighbours 2 Pt at 2.00 Å, 1 Rh at 2.01 Å
Volume 104.6 Å³ per formula unit, formation energy -3.12 eV per formula unit

PtS2O8
Space group P2_1/c (No. 14), 44 atoms in the conventional cell
Cell: a = 8.894 Å, b = 7.989 Å, c = 9.202 Å, β = 118.31 °
Pt ×4 at 0.0392 0.5544 0.1394; neighbours 5 O at 1.94–2.14 Å, 1 Pt at 2.48 Å
S ×4 at 0.7813 0.2696 0.0342; neighbours 4 O at 1.40–1.54 Å
S ×4 at 0.2737 0.2724 0.1335; neighbours 4 O at 1.41–1.59 Å
O ×4 at 0.1480 0.9267 0.3571; neighbours 1 S at 1.54 Å, 1 Pt at 1.97 Å
O ×4 at 0.0894 0.6364 0.3800; neighbours 1 S at 1.49 Å, 1 Pt at 2.14 Å
O ×4 at 0.2168 0.6970 0.1277; neighbours 1 S at 1.52 Å, 1 Pt at 1.99 Å
O ×4 at 0.6153 0.2343 0.0071; neighbours 1 S at 1.40 Å
O ×4 at 0.2063 0.3763 0.2382; neighbours 1 S at 1.59 Å, 1 Pt at 1.94 Å
O ×4 at 0.1180 0.2578 0.9597; neighbours 1 S at 1.55 Å, 1 Pt at 1.96 Å
O ×4 at 0.3989 0.3817 0.1291; neighbours 1 S at 1.43 Å
O ×4 at 0.3161 0.1101 0.2006; neighbours 1 S at 1.41 Å
Volume 143.9 Å³ per formula unit, formation energy -10.62 eV per formula unit

ZnSm2PtO6
Space group P2_1/c (No. 14), 20 atoms in the conventional cell
Cell: a = 5.382 Å, b = 5.755 Å, c = 9.357 Å, β = 124.88 °
Sm ×4 at 0.7302 0.4269 0.2504; neighbours 9 O at 2.29–3.25 Å
Zn ×2 at 0.0000 0.0000 0.5000; neighbours 6 O at 2.04–2.11 Å
Pt ×2 at 0.5000 0.0000 0.0000; neighbours 6 O at 2.01–2.03 Å
O ×4 at 0.8593 0.0398 0.2475; neighbours 1 Pt at 2.01 Å, 1 Zn at 2.04 Å, 3 Sm at 2.29–3.25 Å
O ×4 at 0.3747 0.7008 0.0566; neighbours 1 Pt at 2.03 Å, 1 Zn at 2.11 Å, 3 Sm at 2.34–2.69 Å
O ×4 at 0.2473 0.1904 0.0542; neighbours 1 Pt at 2.02 Å, 1 Zn at 2.10 Å, 3 Sm at 2.32–2.69 Å
Volume 118.9 Å³ per formula unit, formation energy -25.06 eV per formula unit

SrPtO3
Space group Pm (No. 6), 5 atoms in the conventional cell
Cell: a = 3.968 Å, b = 3.966 Å, c = 3.970 Å, β = 92.72 °
Sr ×1 at 0.0003 0.5000 0.9776; neighbours 12 O at 2.59–3.13 Å
Pt ×1 at 0.4963 0.0000 0.4801; neighbours 6 O at 1.98–2.03 Å
O ×1 at 0.5741 0.0000 0.9902; neighbours 2 Pt at 1.98–2.03 Å, 4 Sr at 2.61–3.02 Å
O ×1 at 0.4282 0.5000 0.4941; neighbours 2 Pt at 2.00 Å, 4 Sr at 2.60–3.13 Å
O ×1 at 0.0011 0.0000 0.5580; neighbours 2 Pt at 2.00 Å, 4 Sr at 2.59–3.04 Å
Volume 62.4 Å³ per formula unit, formation energy -7.71 eV per formula unit

Tb2Pt2O7
Space group Fd-3m (No. 227), 88 atoms in the conventional cell, origin choice 2
Cell: a = 10.181 Å
Tb ×16 at 0.7500 0.7500 0.0000; neighbours 8 O at 2.20–2.44 Å
Pt ×16 at 0.5000 0.0000 0.0000; neighbours 6 O at 2.01 Å
O ×48 at 0.8388 0.1250 0.1250; neighbours 2 Pt at 2.01 Å, 2 Tb at 2.44 Å
O ×8 at 0.6250 0.6250 0.1250; neighbours 4 Tb at 2.20 Å
Volume 131.9 Å³ per formula unit, formation energy -24.55 eV per formula unit
Same arrangement of atoms: Y2W2O7, Bi2Rh2O7, Sm2Mo2O7, Lu2Ge2O7

Tl2Pt2O7
Space group Fd-3m (No. 227), 88 atoms in the conventional cell, origin choice 2
Cell: a = 10.096 Å
Tl ×16 at 0.0000 0.5000 0.0000; neighbours 8 O at 2.19–2.43 Å
Pt ×16 at 0.5000 0.5000 0.0000; neighbours 6 O at 1.99 Å
O ×48 at 0.6250 0.6250 0.3368; neighbours 2 Pt at 1.99 Å, 2 Tl at 2.43 Å
O ×8 at 0.1250 0.1250 0.6250; neighbours 4 Tl at 2.19 Å
Volume 128.6 Å³ per formula unit, formation energy -9.24 eV per formula unit
Same arrangement of atoms: Tm2Mn2O7, Tb2Ru2O7, Nd2Sn2O7, Nd2Ir2O7